Crystal structures (computed, from a machine-learned potential, ±5 kJ/mol per atom)

### MgRe2O12
Space group P1 (No. 1), 15 atoms in the conventional cell
Cell: a = 5.689 Å, b = 6.444 Å, c = 7.284 Å, α = 70.72 °, β = 87.95 °, γ = 64.73 °
Mg ×1 at 0.0285 0.8684 0.1321; neighbours 6 O at 2.04–2.38 Å
Re ×1 at 0.3351 0.2531 0.1383; neighbours 4 O at 1.69–1.74 Å
Re ×1 at 0.5724 0.8062 0.8159; neighbours 4 O at 1.71–1.74 Å
O ×1 at 0.6573 0.5887 0.3799; neighbours 1 O at 1.27 Å
O ×1 at 0.7107 0.3644 0.4695; neighbours 2 O at 1.26–1.27 Å
O ×1 at 0.0433 0.7402 0.4799; neighbours 1 Mg at 2.38 Å
O ×1 at 0.9309 0.2299 0.5705; neighbours 1 O at 1.26 Å
O ×1 at 0.2889 0.8688 0.9314; neighbours 1 Re at 1.74 Å, 1 Mg at 2.04 Å
O ×1 at 0.6727 0.0858 0.1980; neighbours 1 Re at 1.74 Å, 1 Mg at 2.06 Å
O ×1 at 0.2156 0.4930 0.2291; neighbours 1 Re at 1.74 Å, 1 Mg at 2.05 Å
O ×1 at 0.4952 0.9885 0.5737; neighbours 1 Re at 1.71 Å
O ×1 at 0.2742 0.3736 0.8906; neighbours 1 Re at 1.69 Å
O ×1 at 0.7095 0.5051 0.8355; neighbours 1 Re at 1.71 Å
O ×1 at 0.1714 0.0708 0.2185; neighbours 1 Re at 1.74 Å, 1 Mg at 2.06 Å
O ×1 at 0.7945 0.8578 0.9321; neighbours 1 Re at 1.74 Å, 1 Mg at 2.05 Å
Volume 226.2 Å³ per formula unit, formation energy −1610 kJ/mol

### EuAlInWO6
Space group P4_2/mmc (No. 131), 20 atoms in the conventional cell
Cell: a = 5.459 Å, c = 7.744 Å
Eu ×2 at 0.0000 0.0000 0.7500; neighbours 12 O at 2.69–2.73 Å
Al ×2 at 0.5000 0.0000 0.0000; neighbours 6 O at 1.93 Å
In ×2 at 0.5000 0.5000 0.2500; neighbours 12 O at 2.73–2.77 Å
W ×2 at 0.5000 0.0000 0.5000; neighbours 6 O at 1.93 Å
O ×4 at 0.5000 0.0000 0.7492; neighbours 1 W at 1.93 Å, 1 Al at 1.94 Å, 2 In at 2.73 Å, 2 Eu at 2.73 Å
O ×8 at 0.7574 0.2425 0.5000; neighbours 1 W at 1.93 Å, 1 Al at 1.93 Å, 2 Eu at 2.69 Å, 2 In at 2.77 Å
Volume 115.4 Å³ per formula unit, formation energy −2445 kJ/mol
Same arrangement of atoms: NaBaPrMnO6, KBaSmMnO6, KTbEuNbO6, BaSrCoPrO6

### TaP3
Space group Imm2 (No. 44), 8 atoms in the conventional cell
Cell: a = 3.304 Å, b = 7.731 Å, c = 4.894 Å
Ta ×2 at 0.5000 0.5000 0.3278; neighbours 10 P at 2.52–3.42 Å, 2 Ta at 3.30 Å
P ×4 at 0.5000 0.1880 0.1166; neighbours 1 P at 2.14 Å, 3 Ta at 2.62 Å
P ×2 at 0.0000 0.5000 0.9388; neighbours 2 P at 2.14 Å, 4 Ta at 2.52–3.42 Å
Volume 62.5 Å³ per formula unit, formation energy −208 kJ/mol

### MoW2Te2Se4
Space group P3m1 (No. 156), 9 atoms in the conventional cell
Cell: a = 3.350 Å, c = 29.179 Å
Te ×1 at 0.3333 0.6667 0.0544; neighbours 3 Mo at 2.68 Å
Te ×1 at 0.3333 0.6667 0.1822; neighbours 3 Mo at 2.69 Å
Mo ×1 at 0.0000 0.0000 0.1182; neighbours 6 Te at 2.68 Å, 6 Mo at 3.35 Å
W ×1 at 0.0000 0.0000 0.5714; neighbours 6 Se at 2.54 Å
W ×1 at 0.3333 0.6667 0.3513; neighbours 6 Se at 2.54 Å
Se ×1 at 0.0000 0.0000 0.4077; neighbours 3 W at 2.54 Å
Se ×1 at 0.3333 0.6667 0.5149; neighbours 3 W at 2.54 Å
Se ×1 at 0.3333 0.6667 0.6278; neighbours 3 W at 2.54 Å
Se ×1 at 0.0000 0.0000 0.2948; neighbours 3 W at 2.54 Å
Volume 283.5 Å³ per formula unit, formation energy −417 kJ/mol

### Mg2SiO4
Space group Imma (No. 74), 28 atoms in the conventional cell
Cell: a = 5.612 Å, b = 5.743 Å, c = 8.237 Å
Mg ×4 at 0.5000 0.2500 0.6100; neighbours 4 O at 1.91–2.01 Å
Mg ×4 at 0.5000 0.5000 0.0000; neighbours 6 O at 2.00–2.07 Å
Si ×4 at 0.7500 0.7500 0.7500; neighbours 6 O at 1.73–1.87 Å
O ×8 at 0.5000 0.5358 0.7501; neighbours 2 Si at 1.87 Å, 2 Mg at 2.01–2.07 Å
O ×8 at 0.2596 0.7500 0.9598; neighbours 1 Si at 1.73 Å, 3 Mg at 1.91–2.00 Å
Volume 66.4 Å³ per formula unit, formation energy −2079 kJ/mol

### MoIr
Space group Pmma (No. 51), 4 atoms in the conventional cell
Cell: a = 4.411 Å, b = 2.752 Å, c = 4.803 Å
Mo ×2 at 0.2500 0.0000 0.8291; neighbours 8 Ir at 2.70–2.78 Å, 4 Mo at 2.75 Å
Ir ×2 at 0.2500 0.5000 0.3254; neighbours 8 Mo at 2.70–2.78 Å, 4 Ir at 2.75–2.77 Å
Volume 29.2 Å³ per formula unit, formation energy −62 kJ/mol

### HoCuSi
Space group P-6m2 (No. 187), 3 atoms in the conventional cell
Cell: a = 4.118 Å, c = 3.669 Å
Ho ×1 at 0.6667 0.3333 0.0000; neighbours 6 Si at 3.00 Å, 6 Cu at 3.00 Å, 8 Ho at 3.67–4.12 Å
Cu ×1 at 0.0000 0.0000 0.5000; neighbours 3 Si at 2.38 Å, 6 Ho at 3.00 Å
Si ×1 at 0.3333 0.6667 0.5000; neighbours 3 Cu at 2.38 Å, 6 Ho at 3.00 Å
Volume 53.9 Å³ per formula unit, formation energy −194 kJ/mol
Same arrangement of atoms: SmCuGe, CeNiSb, DyCuSi, PrNiSb

### Ta6Te3S
Space group P-1 (No. 2), 60 atoms in the conventional cell
Cell: a = 9.933 Å, b = 10.284 Å, c = 13.744 Å, α = 79.54 °, β = 80.83 °, γ = 85.40 °
Ta ×2 at 0.2324 0.4448 0.4628; neighbours 1 S at 2.43 Å, 3 Ta at 2.86–3.20 Å, 4 Te at 2.93–3.05 Å
Ta ×2 at 0.3517 0.2501 0.0369; neighbours 9 Ta at 2.74–3.43 Å, 4 Te at 2.83–3.80 Å
Ta ×2 at 0.2597 0.4785 0.6610; neighbours 1 S at 2.51 Å, 4 Ta at 2.79–3.07 Å, 2 Te at 2.81 Å
Ta ×2 at 0.2830 0.7236 0.4738; neighbours 1 S at 2.51 Å, 3 Te at 2.80–3.06 Å, 3 Ta at 2.91–3.07 Å
Ta ×2 at 0.3602 0.1424 0.2523; neighbours 1 S at 2.50 Å, 4 Ta at 2.75–3.14 Å, 3 Te at 2.79–3.17 Å
Ta ×2 at 0.3646 0.4351 0.1921; neighbours 4 Ta at 2.76–3.18 Å, 3 Te at 2.78–3.00 Å, 1 S at 3.31 Å
Ta ×2 at 0.3793 0.9995 0.4646; neighbours 2 S at 2.44–2.47 Å, 2 Ta at 2.73–3.05 Å, 1 Te at 2.85 Å
Ta ×2 at 0.3311 0.2181 0.7959; neighbours 3 Te at 2.78–3.04 Å, 9 Ta at 2.85–3.43 Å
Ta ×2 at 0.4230 0.7371 0.1080; neighbours 10 Ta at 2.74–3.40 Å, 3 Te at 2.83–3.11 Å
Ta ×2 at 0.3921 0.8703 0.2798; neighbours 9 Ta at 2.75–3.05 Å, 3 Te at 2.83–3.08 Å
Ta ×2 at 0.3526 0.4691 0.8543; neighbours 1 S at 2.39 Å, 5 Ta at 2.74–3.05 Å, 2 Te at 2.80–3.10 Å
Ta ×2 at 0.4262 0.2351 0.5677; neighbours 1 S at 2.57 Å, 1 Te at 2.80 Å, 5 Ta at 2.83–3.11 Å
Ta ×1 at 0.5000 0.5000 0.0000; neighbours 10 Ta at 2.74–3.06 Å, 2 Te at 2.83 Å
Ta ×2 at 0.3811 0.9829 0.6945; neighbours 1 S at 2.45 Å, 2 Te at 2.76–3.41 Å, 4 Ta at 2.87–3.16 Å
Ta ×2 at 0.4706 0.5981 0.3122; neighbours 11 Ta at 2.65–3.20 Å, 1 Te at 2.77 Å
Ta ×2 at 0.5509 0.0086 0.0896; neighbours 3 Te at 2.83–2.92 Å, 10 Ta at 2.84–3.43 Å
Ta ×2 at 0.3973 0.7426 0.8651; neighbours 1 S at 2.61 Å, 2 Te at 2.81–2.94 Å, 5 Ta at 2.84–3.38 Å
Ta ×2 at 0.4462 0.7037 0.6479; neighbours 3 S at 2.47–2.57 Å, 2 Ta at 3.12–3.13 Å
Ta ×1 at 0.5000 0.5000 0.5000; neighbours 12 Ta at 2.65–3.13 Å
Te ×2 at 0.0391 0.6155 0.5740; neighbours 4 Ta at 2.80–2.95 Å
Te ×2 at 0.1336 0.2979 0.1939; neighbours 3 Ta at 2.78–2.88 Å
Te ×2 at 0.1484 0.2400 0.6483; neighbours 5 Ta at 2.80–3.41 Å
Te ×2 at 0.1433 0.9697 0.3784; neighbours 4 Ta at 2.83–3.02 Å
Te ×2 at 0.2295 0.6104 0.0318; neighbours 6 Ta at 2.81–3.80 Å
Te ×2 at 0.1264 0.3160 0.9309; neighbours 3 Ta at 2.78–2.83 Å
Te ×2 at 0.1990 0.6474 0.2876; neighbours 6 Ta at 2.77–3.11 Å
Te ×2 at 0.2655 0.9833 0.0998; neighbours 6 Ta at 2.85–3.17 Å
Te ×2 at 0.1870 0.9606 0.8640; neighbours 4 Ta at 2.76–3.04 Å
S ×2 at 0.2263 0.6523 0.7708; neighbours 4 Ta at 2.39–2.61 Å
S ×2 at 0.3152 0.2354 0.4111; neighbours 6 Ta at 2.43–3.31 Å
S ×2 at 0.2452 0.8670 0.6065; neighbours 4 Ta at 2.44–2.57 Å
Volume 226.8 Å³ per formula unit, formation energy −464 kJ/mol

* * *

Crystal structures (±0.05 eV per atom)

KPm3
Space group Pm-3m (No. 221), 4 atoms in the conventional cell
Cell: a = 5.296 Å
K ×1 at 0.5000 0.5000 0.5000; neighbours 12 Pm at 3.74 Å
Pm ×3 at 0.5000 0.0000 0.0000; neighbours 4 K at 3.74 Å, 8 Pm at 3.74 Å
Volume 148.5 Å³ per formula unit, formation energy 2.22 eV per formula unit
Same arrangement of atoms: MgTi3, Nd3Sm, BeAg3, MgPd3

---

NbO2
Space group I4_1/a (No. 88), 96 atoms in the conventional cell, origin choice 2
Cell: a = 13.665 Å, c = 5.970 Å
Nb ×16 at 0.3746 0.3636 0.2235; neighbours 6 O at 1.92–2.14 Å, 1 Nb at 2.67 Å
Nb ×16 at 0.3748 0.3854 0.7798; neighbours 6 O at 1.91–2.17 Å, 1 Nb at 2.67 Å
O ×16 at 0.3750 0.5246 0.7492; neighbours 3 Nb at 1.91–2.17 Å
O ×16 at 0.3752 0.5131 0.2563; neighbours 3 Nb at 2.01–2.05 Å
O ×16 at 0.8747 0.2239 0.2481; neighbours 3 Nb at 1.92–2.16 Å
O ×16 at 0.8756 0.2370 0.7575; neighbours 3 Nb at 2.01–2.05 Å
Volume 34.8 Å³ per formula unit, formation energy -8.25 eV per formula unit
Same arrangement of atoms: TaO2

---

BaBiO3
Space group P1 (No. 1), 10 atoms in the conventional cell
Cell: a = 4.114 Å, b = 6.704 Å, c = 7.522 Å, α = 75.31 °, β = 76.53 °, γ = 87.39 °
Ba ×1 at 0.5009 0.2829 0.3130; neighbours 8 O at 2.67–2.93 Å
Ba ×1 at 0.6992 0.6852 0.6425; neighbours 7 O at 2.63–2.96 Å
Bi ×1 at 0.4253 0.8403 0.0990; neighbours 2 O at 2.26–2.28 Å
Bi ×1 at 0.0753 0.1876 0.8098; neighbours 5 O at 2.02–2.79 Å
O ×1 at 0.2305 0.4489 0.6093; neighbours 1 Bi at 2.02 Å, 3 Ba at 2.64–2.73 Å
O ×1 at 0.9278 0.0888 0.5691; neighbours 1 O at 1.51 Å, 1 Bi at 2.29 Å, 3 Ba at 2.78–2.93 Å
O ×1 at 0.0524 0.5751 0.1694; neighbours 1 O at 1.50 Å, 1 Bi at 2.28 Å, 2 Ba at 2.82–2.89 Å
O ×1 at 0.7493 0.6537 0.2831; neighbours 1 O at 1.50 Å, 1 Bi at 2.26 Å, 2 Ba at 2.67–2.72 Å
O ×1 at 0.2221 0.9467 0.5691; neighbours 1 O at 1.51 Å, 3 Ba at 2.63–2.70 Å, 1 Bi at 2.67 Å
O ×1 at 0.6173 0.2908 0.9358; neighbours 2 Bi at 2.08–2.79 Å, 2 Ba at 2.75–2.96 Å
Volume 97.6 Å³ per formula unit, formation energy -7.34 eV per formula unit

---

ZnFeAsO5
Space group Pmc2_1 (No. 26), 32 atoms in the conventional cell
Cell: a = 6.016 Å, b = 8.115 Å, c = 8.290 Å
Zn ×2 at 0.5000 0.5400 0.8120; neighbours 4 O at 1.88–2.02 Å
Zn ×2 at 0.0000 0.0778 0.4999; neighbours 4 O at 1.87–2.03 Å
Fe ×4 at 0.7502 0.2404 0.0125; neighbours 6 O at 1.90–2.11 Å
As ×2 at 0.0000 0.4384 0.6832; neighbours 4 O at 1.65–1.70 Å
As ×2 at 0.5000 0.9060 0.8519; neighbours 4 O at 1.66–1.70 Å
O ×2 at 0.0000 0.3441 0.8662; neighbours 1 As at 1.70 Å, 2 Fe at 2.11 Å
O ×2 at 0.5000 0.8542 0.6532; neighbours 1 As at 1.70 Å, 2 Fe at 2.05 Å
O ×2 at 0.0000 0.3056 0.5323; neighbours 1 As at 1.65 Å, 1 Zn at 1.87 Å
O ×2 at 0.5000 0.7306 0.9542; neighbours 1 As at 1.66 Å, 1 Zn at 1.94 Å
O ×4 at 0.2279 0.5606 0.6697; neighbours 1 As at 1.70 Å, 1 Zn at 2.02 Å, 1 Fe at 2.08 Å
O ×4 at 0.2691 0.0182 0.8857; neighbours 1 As at 1.68 Å, 1 Zn at 2.03 Å, 1 Fe at 2.09 Å
O ×2 at 0.5000 0.3276 0.9021; neighbours 1 Zn at 1.88 Å, 2 Fe at 1.90 Å
O ×2 at 0.0000 0.8631 0.6082; neighbours 2 Fe at 1.90 Å, 1 Zn at 1.96 Å
Volume 101.2 Å³ per formula unit, formation energy -13.10 eV per formula unit

---

CaSnS3
Space group P4mm (No. 99), 5 atoms in the conventional cell
Cell: a = 4.595 Å, c = 6.071 Å
Ca ×1 at 0.5000 0.5000 0.3681; neighbours 8 S at 2.82–3.42 Å
Sn ×1 at 0.0000 0.0000 0.8061; neighbours 5 S at 2.34–2.52 Å
S ×1 at 0.0000 0.0000 0.1916; neighbours 1 Sn at 2.34 Å, 4 Ca at 3.42 Å
S ×2 at 0.0000 0.5000 0.6371; neighbours 2 Sn at 2.52 Å, 2 Ca at 2.82 Å
Volume 128.2 Å³ per formula unit, formation energy -5.13 eV per formula unit
Same arrangement of atoms: PbAlO3

---

Mg2ZnAs2
Space group P3m1 (No. 156), 5 atoms in the conventional cell
Cell: a = 4.137 Å, c = 6.695 Å
Mg ×1 at 0.0000 0.0000 0.0057; neighbours 6 As at 2.82–2.89 Å, 3 Mg at 3.41 Å
Mg ×1 at 0.6667 0.3333 0.3684; neighbours 4 As at 2.56–2.64 Å, 3 Zn at 2.97 Å, 3 Mg at 3.41 Å
Zn ×1 at 0.3333 0.6667 0.6330; neighbours 4 As at 2.54–2.70 Å, 3 Mg at 2.97 Å
As ×1 at 0.6667 0.3333 0.7628; neighbours 3 Zn at 2.54 Å, 4 Mg at 2.64–2.89 Å
As ×1 at 0.3333 0.6667 0.2301; neighbours 6 Mg at 2.56–2.82 Å, 1 Zn at 2.70 Å
Volume 99.2 Å³ per formula unit, formation energy -3.08 eV per formula unit
Same arrangement of atoms: Mg2ZnP2